# Relaxed crystal structures (computed, ±0.03 eV/atom)

### Cr4Te3S
Space group Imm2 (No. 44), 16 atoms in the conventional cell
Cell: a = 3.908 Å, b = 12.579 Å, c = 6.718 Å
Cr ×4 at 0.0000 0.8761 0.9687; neighbours 1 S at 2.50 Å, 5 Te at 2.79–2.82 Å
Cr ×4 at 0.5000 0.8875 0.5341; neighbours 2 S at 2.60 Å, 4 Te at 2.77–2.89 Å
Te ×2 at 0.5000 0.0000 0.1586; neighbours 6 Cr at 2.81–2.89 Å
Te ×4 at 0.5000 0.7355 0.8330; neighbours 6 Cr at 2.77–2.83 Å
S ×2 at 0.5000 0.5000 0.1772; neighbours 6 Cr at 2.50–2.60 Å
Volume 165.1 Å³ per formula unit, formation energy -0.303 eV/atom

### Cr2TiS4
Space group C2/m (No. 12), 14 atoms in the conventional cell
Cell: a = 12.770 Å, b = 3.413 Å, c = 6.034 Å, β = 118.11 °
Ti ×2 at 0.0000 0.0000 0.5000; neighbours 6 S at 2.44–2.48 Å
Cr ×4 at 0.7576 0.5000 0.7700; neighbours 6 S at 2.35–2.46 Å
S ×4 at 0.8669 0.5000 0.5325; neighbours 3 Cr at 2.43–2.46 Å, 2 Ti at 2.48 Å
S ×4 at 0.6270 0.5000 0.9539; neighbours 3 Cr at 2.35–2.40 Å, 1 Ti at 2.44 Å
Volume 116.0 Å³ per formula unit, formation energy -1.110 eV/atom

### Cr2TiS4
Space group Cm (No. 8), 14 atoms in the conventional cell
Cell: a = 6.568 Å, b = 7.271 Å, c = 4.757 Å, β = 95.94 °
Ti ×2 at 0.8772 0.0000 0.1511; neighbours 7 S at 2.35–2.78 Å
Cr ×4 at 0.7898 0.7200 0.7243; neighbours 6 S at 2.37–2.52 Å
S ×4 at 0.7313 0.7111 0.2241; neighbours 2 Ti at 2.35–2.78 Å, 2 Cr at 2.37–2.45 Å
S ×2 at 0.5106 0.5000 0.6862; neighbours 4 Cr at 2.43–2.52 Å, 2 Ti at 2.46–2.60 Å
S ×2 at 0.0680 0.5000 0.7659; neighbours 4 Cr at 2.42–2.52 Å, 1 Ti at 2.59 Å
Volume 113.0 Å³ per formula unit, formation energy -0.847 eV/atom

### Cr2TiS4
Space group Cm (No. 8), 14 atoms in the conventional cell
Cell: a = 12.601 Å, b = 3.397 Å, c = 5.932 Å, β = 115.95 °
Ti ×2 at 0.7594 0.0000 0.7913; neighbours 6 S at 2.37–2.52 Å
Cr ×2 at 0.7409 0.5000 0.2121; neighbours 6 S at 2.36–2.47 Å
Cr ×2 at 0.5010 0.0000 0.4990; neighbours 6 S at 2.40–2.45 Å
S ×2 at 0.6335 0.5000 0.4716; neighbours 3 Cr at 2.44–2.45 Å, 2 Ti at 2.52 Å
S ×2 at 0.8645 0.0000 0.5165; neighbours 4 Cr at 2.45–2.47 Å, 1 Ti at 2.51 Å
S ×2 at 0.6165 0.0000 0.9556; neighbours 3 Cr at 2.36–2.45 Å, 1 Ti at 2.39 Å
S ×2 at 0.8841 0.5000 0.0538; neighbours 2 Cr at 2.37–2.40 Å, 2 Ti at 2.37 Å
Volume 114.2 Å³ per formula unit, formation energy -1.121 eV/atom

### CrTiS2
Space group P-3m1 (No. 164), 4 atoms in the conventional cell
Cell: a = 3.390 Å, c = 6.038 Å
Ti ×1 at 0.0000 0.0000 0.0000; neighbours 6 S at 2.48 Å
Cr ×1 at 0.0000 0.0000 0.5000; neighbours 6 S at 2.46 Å
S ×2 at 0.3333 0.6667 0.2525; neighbours 3 Cr at 2.46 Å, 3 Ti at 2.48 Å
Volume 60.1 Å³ per formula unit, formation energy -1.167 eV/atom
Same arrangement of atoms: LiHfSe2, AgScSe2, LiZrSe2, LiVSe2

### TlCr5S8
Space group C2/m (No. 12), 28 atoms in the conventional cell
Cell: a = 17.748 Å, b = 3.442 Å, c = 8.562 Å, β = 104.78 °
Tl ×2 at 0.0000 0.0000 0.5000; neighbours 10 S at 3.28–3.54 Å
Cr ×2 at 0.5000 0.0000 0.0000; neighbours 6 S at 2.37–2.40 Å
Cr ×4 at 0.2957 0.5000 0.6642; neighbours 6 S at 2.35–2.48 Å
Cr ×4 at 0.1578 0.0000 0.9761; neighbours 6 S at 2.34–2.50 Å
S ×4 at 0.1691 0.5000 0.4913; neighbours 3 Cr at 2.35 Å, 2 Tl at 3.48 Å
S ×4 at 0.2621 0.0000 0.8438; neighbours 5 Cr at 2.40–2.50 Å
S ×4 at 0.0849 0.5000 0.8226; neighbours 3 Cr at 2.34–2.40 Å, 2 Tl at 3.28 Å
S ×4 at 0.4246 0.5000 0.8451; neighbours 4 Cr at 2.37–2.41 Å, 1 Tl at 3.54 Å
Volume 252.9 Å³ per formula unit, formation energy -0.889 eV/atom